Relaxed crystal structures (computed, machine-learned potential, ±0.05 eV/atom)

### Ni3SbP4O16
Space group Pm (No. 6), 24 atoms in the conventional cell
Cell: a = 4.710 Å, b = 5.641 Å, c = 9.712 Å, β = 91.15 °
Ni ×1 at 0.9521 0.0000 0.7341; neighbours 6 O at 1.93–2.02 Å
Ni ×1 at 0.5663 0.0000 0.2246; neighbours 6 O at 1.95–2.19 Å
Ni ×1 at 0.4350 0.5000 0.7597; neighbours 6 O at 1.95–2.14 Å
Sb ×1 at 0.0588 0.5000 0.2814; neighbours 6 O at 1.92–2.04 Å, 1 P at 2.77 Å
P ×1 at 0.8844 0.5000 0.5919; neighbours 4 O at 1.49–1.61 Å
P ×1 at 0.6246 0.5000 0.0849; neighbours 4 O at 1.46–1.59 Å, 1 Sb at 2.77 Å
P ×1 at 0.3750 0.0000 0.9107; neighbours 4 O at 1.49–1.58 Å
P ×1 at 0.1149 0.0000 0.4231; neighbours 4 O at 1.47–1.62 Å
O ×1 at 0.7971 0.5000 0.4307; neighbours 1 P at 1.61 Å, 1 Sb at 1.92 Å
O ×2 at 0.7420 0.7155 0.6589; neighbours 1 P at 1.54 Å, 2 Ni at 2.01–2.14 Å
O ×1 at 0.8055 0.0000 0.3903; neighbours 1 P at 1.49 Å, 1 Ni at 1.95 Å
O ×1 at 0.6867 0.0000 0.8873; neighbours 1 P at 1.49 Å, 1 Ni at 1.96 Å
O ×2 at 0.7885 0.7051 0.1653; neighbours 1 P at 1.59 Å, 1 Sb at 2.04 Å, 1 Ni at 2.05 Å
O ×1 at 0.6568 0.5000 0.9358; neighbours 1 P at 1.46 Å, 1 Ni at 1.99 Å
O ×1 at 0.3153 0.0000 0.0631; neighbours 1 P at 1.51 Å, 1 Ni at 1.95 Å
O ×2 at 0.2099 0.2069 0.8335; neighbours 1 P at 1.58 Å, 2 Ni at 1.93–2.10 Å
O ×1 at 0.3114 0.5000 0.1258; neighbours 1 P at 1.54 Å, 1 Sb at 1.94 Å
O ×1 at 0.2013 0.5000 0.5922; neighbours 1 P at 1.49 Å, 1 Ni at 1.95 Å
O ×2 at 0.2648 0.2135 0.3400; neighbours 1 P at 1.62 Å, 1 Sb at 1.96 Å, 1 Ni at 2.19 Å
O ×1 at 0.2048 0.0000 0.5689; neighbours 1 P at 1.47 Å, 1 Ni at 2.02 Å
Volume 258.0 Å³ per formula unit, formation energy -1.948 eV/atom

### MgMn4O4F6
Space group P1 (No. 1), 15 atoms in the conventional cell
Cell: a = 4.964 Å, b = 5.862 Å, c = 6.782 Å, α = 72.98 °, β = 89.64 °, γ = 65.14 °
Mg ×1 at 0.0190 0.3955 0.6585; neighbours 4 F at 1.91–2.00 Å, 2 O at 2.12–2.47 Å
Mn ×1 at 0.3164 0.8812 0.1338; neighbours 3 F at 1.87–2.42 Å, 3 O at 1.90–1.93 Å
Mn ×1 at 0.2727 0.8747 0.6312; neighbours 3 O at 1.87–1.93 Å, 3 F at 1.93–2.25 Å
Mn ×1 at 0.6943 0.1323 0.3759; neighbours 3 O at 1.89–1.94 Å, 3 F at 1.96–2.35 Å
Mn ×1 at 0.6780 0.0972 0.8949; neighbours 3 O at 1.87–1.96 Å, 3 F at 1.91–2.20 Å
O ×1 at 0.5331 0.0778 0.1519; neighbours 3 Mn at 1.87–1.90 Å
O ×1 at 0.1045 0.9103 0.3710; neighbours 3 Mn at 1.87–1.93 Å
O ×1 at 0.8652 0.1138 0.6395; neighbours 3 Mn at 1.93–1.96 Å, 1 Mg at 2.12 Å
O ×1 at 0.4147 0.9530 0.8546; neighbours 3 Mn at 1.89–1.92 Å, 1 Mg at 2.47 Å
F ×1 at 0.6777 0.7331 0.5654; neighbours 1 Mg at 1.91 Å, 2 Mn at 1.93–2.35 Å
F ×1 at 0.0652 0.7584 0.0423; neighbours 2 Mn at 1.87–2.07 Å
F ×1 at 0.3091 0.4942 0.7480; neighbours 1 Mg at 1.92 Å, 2 Mn at 2.07–2.20 Å
F ×1 at 0.6352 0.5077 0.2648; neighbours 2 Mn at 2.00–2.01 Å
F ×1 at 0.8922 0.2881 0.9375; neighbours 2 Mn at 1.91–2.42 Å, 1 Mg at 2.00 Å
F ×1 at 0.2951 0.2585 0.4648; neighbours 2 Mn at 1.96–2.25 Å, 1 Mg at 1.98 Å
Volume 169.6 Å³ per formula unit, formation energy -2.601 eV/atom

### TmRh2
Space group Fd-3m (No. 227), 24 atoms in the conventional cell, origin choice 2
Cell: a = 7.417 Å
Tm ×8 at 0.6250 0.1250 0.1250; neighbours 12 Rh at 3.07 Å, 4 Tm at 3.21 Å
Rh ×16 at 0.7500 0.5000 0.2500; neighbours 6 Rh at 2.62 Å, 6 Tm at 3.07 Å
Volume 51.0 Å³ per formula unit, formation energy -0.729 eV/atom

### Hg5Al2Se8
Space group P1 (No. 1), 60 atoms in the conventional cell
Cell: a = 8.172 Å, b = 8.220 Å, c = 27.184 Å, α = 97.60 °, β = 90.46 °, γ = 118.88 °
Al ×1 at 0.7713 0.5574 0.8402; neighbours 4 Se at 2.38–2.42 Å
Al ×1 at 0.1456 0.3079 0.9732; neighbours 4 Se at 2.40–2.44 Å
Al ×1 at 0.0344 0.0626 0.5951; neighbours 4 Se at 2.38–2.42 Å
Al ×1 at 0.4062 0.8111 0.7193; neighbours 4 Se at 2.39–2.44 Å
Al ×1 at 0.8030 0.5819 0.3432; neighbours 4 Se at 2.39–2.47 Å
Al ×1 at 0.6751 0.3265 0.4668; neighbours 4 Se at 2.39–2.48 Å
Al ×1 at 0.0370 0.0720 0.0972; neighbours 4 Se at 2.40–2.48 Å
Al ×1 at 0.9170 0.8252 0.2209; neighbours 4 Se at 2.40–2.48 Å
Hg ×1 at 0.2942 0.5640 0.8400; neighbours 4 Se at 2.60–2.74 Å
Hg ×1 at 0.1597 0.8236 0.9735; neighbours 4 Se at 2.59–2.70 Å
Hg ×1 at 0.7515 0.0176 0.8383; neighbours 4 Se at 2.58–2.74 Å
Hg ×1 at 0.5634 0.0730 0.5827; neighbours 4 Se at 2.59–2.75 Å
Hg ×1 at 0.4236 0.3468 0.7239; neighbours 4 Se at 2.58–2.72 Å
Hg ×1 at 0.5929 0.2862 0.9724; neighbours 4 Se at 2.54–2.80 Å
Hg ×1 at 0.2796 0.0634 0.8434; neighbours 4 Se at 2.62–2.65 Å
Hg ×1 at 0.0188 0.5280 0.5898; neighbours 4 Se at 2.58–2.70 Å
Hg ×1 at 0.6973 0.8450 0.4722; neighbours 4 Se at 2.59–2.70 Å
Hg ×1 at 0.8712 0.7990 0.7254; neighbours 4 Se at 2.57–2.72 Å
Hg ×1 at 0.2599 0.5720 0.3360; neighbours 4 Se at 2.55–2.80 Å
Hg ×1 at 0.5359 0.5635 0.5927; neighbours 4 Se at 2.63–2.65 Å
Hg ×1 at 0.2467 0.0369 0.3391; neighbours 4 Se at 2.58–2.92 Å
Hg ×1 at 0.9401 0.3324 0.2223; neighbours 4 Se at 2.58–2.68 Å
Hg ×1 at 0.1199 0.2910 0.4801; neighbours 4 Se at 2.55–2.79 Å
Hg ×1 at 0.4922 0.0602 0.0778; neighbours 4 Se at 2.54–2.85 Å
Hg ×1 at 0.8156 0.0740 0.3435; neighbours 4 Se at 2.56–2.74 Å
Hg ×1 at 0.4788 0.5263 0.0892; neighbours 4 Se at 2.57–2.97 Å
Hg ×1 at 0.3501 0.7818 0.2270; neighbours 4 Se at 2.52–2.85 Å
Hg ×1 at 0.0538 0.5648 0.0955; neighbours 4 Se at 2.56–2.76 Å
Se ×1 at 0.9874 0.0131 0.0068; neighbours 2 Al at 2.43 Å, 1 Hg at 2.64 Å
Se ×1 at 0.5194 0.9597 0.9873; neighbours 3 Hg at 2.54–2.59 Å
Se ×1 at 0.6331 0.7276 0.8827; neighbours 1 Al at 2.38 Å, 2 Hg at 2.58–2.60 Å
Se ×1 at 0.2222 0.5078 0.7436; neighbours 1 Al at 2.40 Å, 2 Hg at 2.58–2.61 Å
Se ×1 at 0.0952 0.7317 0.8736; neighbours 1 Al at 2.42 Å, 3 Hg at 2.65–2.70 Å
Se ×1 at 0.4740 0.5195 0.9935; neighbours 1 Al at 2.40 Å, 2 Hg at 2.54–2.59 Å
Se ×1 at 0.1075 0.2455 0.8828; neighbours 1 Al at 2.43 Å, 3 Hg at 2.65–2.74 Å
Se ×1 at 0.9809 0.4785 0.9978; neighbours 1 Al at 2.41 Å, 3 Hg at 2.64–2.80 Å
Se ×1 at 0.8890 0.2333 0.6332; neighbours 1 Al at 2.39 Å, 2 Hg at 2.58–2.60 Å
Se ×1 at 0.7725 0.4787 0.7529; neighbours 1 Al at 2.38 Å, 2 Hg at 2.57 Å
Se ×1 at 0.6371 0.2660 0.8731; neighbours 1 Al at 2.40 Å, 3 Hg at 2.62–2.72 Å
Se ×1 at 0.4964 0.0148 0.4868; neighbours 1 Al at 2.40 Å, 2 Hg at 2.59–2.62 Å
Se ×1 at 0.3643 0.2341 0.6242; neighbours 1 Al at 2.42 Å, 3 Hg at 2.65–2.72 Å
Se ×1 at 0.7319 0.0207 0.7433; neighbours 1 Al at 2.39 Å, 2 Hg at 2.57 Å
Se ×1 at 0.3757 0.7610 0.6286; neighbours 1 Al at 2.44 Å, 3 Hg at 2.64–2.75 Å
Se ×1 at 0.2499 0.9909 0.7456; neighbours 1 Al at 2.43 Å, 3 Hg at 2.63–2.72 Å
Se ×1 at 0.0404 0.9798 0.5083; neighbours 1 Al at 2.38 Å, 2 Hg at 2.55–2.59 Å
Se ×1 at 0.1107 0.7481 0.3849; neighbours 1 Al at 2.39 Å, 2 Hg at 2.56–2.59 Å
Se ×1 at 0.8922 0.7652 0.6260; neighbours 1 Al at 2.42 Å, 3 Hg at 2.64–2.70 Å
Se ×1 at 0.7638 0.5255 0.2523; neighbours 2 Al at 2.44 Å, 1 Hg at 2.67 Å
Se ×1 at 0.6364 0.7422 0.3730; neighbours 1 Al at 2.39 Å, 3 Hg at 2.64–2.80 Å
Se ×1 at 0.9992 0.5284 0.4941; neighbours 1 Al at 2.39 Å, 2 Hg at 2.57–2.60 Å
Se ×1 at 0.5099 0.4937 0.4950; neighbours 1 Al at 2.42 Å, 3 Hg at 2.63–2.79 Å
Se ×1 at 0.6407 0.2782 0.3743; neighbours 2 Al at 2.47–2.48 Å, 2 Hg at 2.74–2.92 Å
Se ×1 at 0.2936 0.4673 0.2459; neighbours 3 Hg at 2.52–2.58 Å
Se ×1 at 0.3545 0.2352 0.1335; neighbours 1 Al at 2.40 Å, 2 Hg at 2.58 Å
Se ×1 at 0.1524 0.2748 0.3826; neighbours 4 Hg at 2.56–2.67 Å
Se ×1 at 0.8654 0.2321 0.1233; neighbours 1 Al at 2.40 Å, 3 Hg at 2.63–2.85 Å
Se ×1 at 0.2453 0.0283 0.2436; neighbours 1 Al at 2.40 Å, 2 Hg at 2.55–2.59 Å
Se ×1 at 0.8765 0.7666 0.1287; neighbours 2 Al at 2.48 Å, 2 Hg at 2.76–2.97 Å
Se ×1 at 0.7472 0.9876 0.2465; neighbours 1 Al at 2.40 Å, 3 Hg at 2.62–2.85 Å
Se ×1 at 0.3964 0.7766 0.1291; neighbours 4 Hg at 2.56–2.69 Å
Volume 394.9 Å³ per formula unit, formation energy -0.536 eV/atom

### SmMo5O8
Space group P2_1/c (No. 14), 56 atoms in the conventional cell
Cell: a = 7.558 Å, b = 8.947 Å, c = 9.891 Å, β = 109.85 °
Sm ×4 at 0.7642 0.0002 0.5284; neighbours 10 O at 2.34–2.97 Å
Mo ×4 at 0.4995 0.3775 0.5845; neighbours 4 O at 2.02–2.07 Å, 7 Mo at 2.67–2.79 Å
Mo ×4 at 0.3085 0.3675 0.3003; neighbours 5 O at 2.05–2.11 Å, 5 Mo at 2.60–2.76 Å
Mo ×4 at 0.6745 0.3717 0.3849; neighbours 5 O at 2.06–2.14 Å, 5 Mo at 2.60–2.78 Å
Mo ×4 at 0.8847 0.3838 0.6768; neighbours 5 O at 1.97–2.13 Å, 4 Mo at 2.64–2.78 Å
Mo ×4 at 0.1065 0.3841 0.4855; neighbours 5 O at 2.02–2.14 Å, 5 Mo at 2.64–2.79 Å
O ×4 at 0.8810 0.4950 0.3278; neighbours 4 Mo at 2.09–2.14 Å, 1 Sm at 2.79 Å
O ×4 at 0.1093 0.2699 0.8327; neighbours 3 Mo at 2.05–2.13 Å, 1 Sm at 2.48 Å
O ×4 at 0.7045 0.2559 0.2124; neighbours 3 Mo at 1.97–2.07 Å, 1 Sm at 2.97 Å
O ×4 at 0.2976 0.2596 0.1136; neighbours 3 Mo at 2.02–2.06 Å, 1 Sm at 2.53 Å
O ×4 at 0.8930 0.2556 0.0163; neighbours 3 Mo at 2.04–2.14 Å, 1 Sm at 2.41 Å
O ×4 at 0.4827 0.5018 0.2322; neighbours 3 Mo at 2.06–2.07 Å, 1 Sm at 2.62 Å
O ×4 at 0.9012 0.9926 0.3486; neighbours 2 Mo at 2.00–2.09 Å, 2 Sm at 2.34–2.41 Å
O ×4 at 0.5016 0.2162 0.4364; neighbours 3 Mo at 2.06–2.11 Å, 2 Sm at 2.70–2.89 Å
Volume 157.3 Å³ per formula unit, formation energy -2.177 eV/atom

### Tb3NiGe2
Space group Pnma (No. 62), 24 atoms in the conventional cell
Cell: a = 11.391 Å, b = 4.156 Å, c = 11.209 Å
Tb ×4 at 0.3795 0.2500 0.0586; neighbours 3 Ni at 2.95–2.98 Å, 5 Ge at 2.98–3.05 Å, 9 Tb at 3.41–4.16 Å
Tb ×4 at 0.0555 0.2500 0.1265; neighbours 1 Ni at 2.84 Å, 5 Ge at 2.98–3.15 Å, 11 Tb at 3.74–4.16 Å
Tb ×4 at 0.2182 0.2500 0.8022; neighbours 2 Ni at 2.81 Å, 5 Ge at 2.99–3.57 Å, 10 Tb at 3.41–4.16 Å
Ni ×4 at 0.1285 0.2500 0.3687; neighbours 3 Ge at 2.49 Å, 6 Tb at 2.81–2.98 Å
Ge ×4 at 0.4803 0.2500 0.8136; neighbours 2 Ni at 2.50 Å, 7 Tb at 2.98–3.01 Å
Ge ×4 at 0.3070 0.2500 0.4971; neighbours 1 Ni at 2.49 Å, 8 Tb at 2.98–3.57 Å
Volume 132.7 Å³ per formula unit, formation energy -0.877 eV/atom

### Li12CoV3C4P4O28
Space group Pm (No. 6), 52 atoms in the conventional cell
Cell: a = 8.373 Å, b = 6.444 Å, c = 9.764 Å, β = 96.32 °
Li ×1 at 0.8955 0.5000 0.4006; neighbours 4 O at 1.87–2.08 Å
Li ×1 at 0.8965 0.5000 0.8998; neighbours 4 O at 1.87–2.08 Å
Li ×2 at 0.7232 0.7275 0.1335; neighbours 5 O at 2.09–2.22 Å
Li ×2 at 0.7254 0.7271 0.6336; neighbours 5 O at 2.09–2.21 Å
Li ×2 at 0.2747 0.2311 0.3682; neighbours 5 O at 2.09–2.20 Å
Li ×2 at 0.2756 0.2287 0.8654; neighbours 5 O at 2.10–2.20 Å
Li ×1 at 0.1034 0.0000 0.0995; neighbours 4 O at 1.87–2.08 Å
Li ×1 at 0.1034 0.0000 0.5992; neighbours 4 O at 1.87–2.09 Å
V ×1 at 0.6733 0.0000 0.3952; neighbours 6 O at 2.05–2.18 Å
V ×1 at 0.6738 0.0000 0.8953; neighbours 6 O at 2.05–2.18 Å
V ×1 at 0.3254 0.5000 0.1048; neighbours 6 O at 2.05–2.18 Å
Co ×1 at 0.3311 0.5000 0.6063; neighbours 6 O at 2.04–2.23 Å
P ×1 at 0.5898 0.5000 0.3663; neighbours 4 O at 1.52–1.55 Å
P ×1 at 0.5909 0.5000 0.8659; neighbours 4 O at 1.52–1.55 Å
P ×1 at 0.4084 0.0000 0.1346; neighbours 4 O at 1.52–1.54 Å
P ×1 at 0.4093 0.0000 0.6343; neighbours 4 O at 1.52–1.55 Å
C ×1 at 0.9621 0.0000 0.3337; neighbours 3 O at 1.28 Å
C ×1 at 0.9625 0.0000 0.8335; neighbours 3 O at 1.28 Å
C ×1 at 0.0366 0.5000 0.1659; neighbours 3 O at 1.28 Å
C ×1 at 0.0406 0.5000 0.6645; neighbours 3 O at 1.28–1.29 Å
O ×1 at 0.9313 0.0000 0.4595; neighbours 1 C at 1.28 Å, 1 Li at 1.87 Å, 1 V at 2.18 Å
O ×1 at 0.8930 0.5000 0.1988; neighbours 1 C at 1.28 Å, 3 Li at 1.97–2.09 Å
O ×1 at 0.9320 0.0000 0.9593; neighbours 1 C at 1.28 Å, 1 Li at 1.87 Å, 1 V at 2.18 Å
O ×1 at 0.8399 0.0000 0.2405; neighbours 1 C at 1.29 Å, 1 V at 2.17 Å, 2 Li at 2.22 Å
O ×1 at 0.8973 0.5000 0.6996; neighbours 1 C at 1.28 Å, 3 Li at 1.96–2.10 Å
O ×1 at 0.8401 0.0000 0.7406; neighbours 1 C at 1.29 Å, 1 V at 2.16 Å, 2 Li at 2.21 Å
O ×2 at 0.6954 0.6843 0.4199; neighbours 1 P at 1.54 Å, 1 V at 2.05 Å, 2 Li at 2.08 Å
O ×2 at 0.6965 0.6844 0.9194; neighbours 1 P at 1.54 Å, 1 V at 2.05 Å, 2 Li at 2.08–2.10 Å
O ×1 at 0.5733 0.0000 0.0832; neighbours 1 P at 1.52 Å, 1 V at 2.10 Å, 2 Li at 2.18 Å
O ×1 at 0.5672 0.5000 0.2070; neighbours 1 P at 1.55 Å, 2 Li at 2.14 Å, 1 V at 2.16 Å
O ×1 at 0.5742 0.0000 0.5832; neighbours 1 P at 1.52 Å, 1 V at 2.10 Å, 2 Li at 2.19 Å
O ×1 at 0.5676 0.5000 0.7067; neighbours 1 P at 1.55 Å, 1 Co at 2.11 Å, 2 Li at 2.15 Å
O ×1 at 0.4313 0.0000 0.2937; neighbours 1 P at 1.54 Å, 1 V at 2.16 Å, 2 Li at 2.16 Å
O ×1 at 0.4248 0.5000 0.4176; neighbours 1 P at 1.52 Å, 1 Co at 2.08 Å, 2 Li at 2.16 Å
O ×1 at 0.4317 0.0000 0.7935; neighbours 1 P at 1.55 Å, 2 Li at 2.14 Å, 1 V at 2.16 Å
O ×1 at 0.4265 0.5000 0.9177; neighbours 1 P at 1.52 Å, 1 V at 2.10 Å, 2 Li at 2.18 Å
O ×2 at 0.3031 0.8156 0.0805; neighbours 1 P at 1.54 Å, 1 V at 2.05 Å, 2 Li at 2.08–2.11 Å
O ×2 at 0.3047 0.1866 0.5812; neighbours 1 P at 1.54 Å, 1 Co at 2.04 Å, 2 Li at 2.09 Å
O ×1 at 0.1588 0.5000 0.2589; neighbours 1 C at 1.29 Å, 1 V at 2.16 Å, 2 Li at 2.20 Å
O ×1 at 0.1058 0.0000 0.3011; neighbours 1 C at 1.28 Å, 3 Li at 1.97–2.11 Å
O ×1 at 0.1639 0.5000 0.7569; neighbours 1 C at 1.29 Å, 1 Co at 2.14 Å, 2 Li at 2.20 Å
O ×1 at 0.0673 0.5000 0.0401; neighbours 1 C at 1.28 Å, 1 Li at 1.87 Å, 1 V at 2.18 Å
O ×1 at 0.1060 0.0000 0.8006; neighbours 1 C at 1.28 Å, 3 Li at 1.96–2.10 Å
O ×1 at 0.0684 0.5000 0.5386; neighbours 1 C at 1.28 Å, 1 Li at 1.87 Å, 1 Co at 2.23 Å
Volume 523.6 Å³ per formula unit, formation energy -2.293 eV/atom

### Ba3Cu3In4O12
Space group I4/mcm (No. 140), 88 atoms in the conventional cell
Cell: a = 12.088 Å, c = 8.460 Å
Ba ×8 at 0.2795 0.7795 0.5000; neighbours 12 O at 2.69–3.44 Å
Ba ×4 at 0.5000 0.5000 0.5000; neighbours 12 O at 3.06–3.26 Å
In ×16 at 0.5000 0.2568 0.7500; neighbours 6 O at 2.08–2.22 Å
Cu ×8 at 0.6051 0.8949 0.5000; neighbours 4 O at 1.94–1.96 Å
Cu ×4 at 0.5000 0.0000 0.2500; neighbours 4 O at 1.94 Å
O ×16 at 0.4978 0.7700 0.0000; neighbours 1 Cu at 1.96 Å, 2 In at 2.14 Å, 3 Ba at 2.69–3.40 Å
O ×16 at 0.8705 0.8705 0.7500; neighbours 2 In at 2.08 Å, 4 Ba at 3.00–3.06 Å
O ×16 at 0.3868 0.8868 0.7715; neighbours 2 Cu at 1.94 Å, 2 In at 2.22 Å, 2 Ba at 2.94–3.44 Å
Volume 309.0 Å³ per formula unit, formation energy -1.930 eV/atom